Relaxed crystal structure (computed, machine-learned potential, ±0.7 kcal/mol per atom)

Sr15Pd5O24
Space group C2 (No. 5), 88 atoms in the conventional cell
Cell: a = 9.609 Å, b = 9.635 Å, c = 13.596 Å, β = 90.22 °
Sr ×4 at 0.1826 0.4349 0.8146; neighbours 8 O at 2.56–2.71 Å
Sr ×4 at 0.1830 0.4309 0.3197; neighbours 8 O at 2.53–2.78 Å
Sr ×4 at 0.1862 0.5647 0.0663; neighbours 8 O at 2.55–2.73 Å
Sr ×4 at 0.1832 0.5653 0.5639; neighbours 8 O at 2.54–2.73 Å
Sr ×4 at 0.9955 0.1204 0.7441; neighbours 8 O at 2.55–2.71 Å
Sr ×4 at 0.9963 0.7506 0.7508; neighbours 6 O at 2.42 Å
Sr ×2 at 0.0000 0.2488 0.0000; neighbours 6 O at 2.43–2.46 Å
Sr ×2 at 0.0000 0.8884 0.5000; neighbours 8 O at 2.53–2.77 Å
Sr ×2 at 0.0000 0.8807 0.0000; neighbours 8 O at 2.57–2.72 Å
Pd ×4 at 0.2472 0.2502 0.6232; neighbours 6 O at 2.02–2.04 Å
Pd ×4 at 0.2490 0.7497 0.8741; neighbours 6 O at 2.04 Å
Pd ×2 at 0.0000 0.2509 0.5000; neighbours 6 O at 2.28–2.34 Å
O ×4 at 0.2421 0.3158 0.9827; neighbours 1 Pd at 2.05 Å, 5 Sr at 2.43–2.71 Å
O ×4 at 0.2343 0.3123 0.4817; neighbours 2 Pd at 2.02–2.34 Å, 4 Sr at 2.53–2.73 Å
O ×4 at 0.3598 0.4209 0.6604; neighbours 1 Pd at 2.03 Å, 5 Sr at 2.43–2.71 Å
O ×4 at 0.3643 0.4215 0.1624; neighbours 1 Pd at 2.04 Å, 5 Sr at 2.43–2.77 Å
O ×4 at 0.3627 0.5777 0.9100; neighbours 1 Pd at 2.04 Å, 5 Sr at 2.44–2.73 Å
O ×4 at 0.3700 0.5845 0.4161; neighbours 2 Pd at 2.02–2.33 Å, 4 Sr at 2.53–2.71 Å
O ×4 at 0.9295 0.6435 0.0955; neighbours 1 Pd at 2.04 Å, 5 Sr at 2.43–2.72 Å
O ×4 at 0.0729 0.6461 0.4039; neighbours 1 Pd at 2.03 Å, 5 Sr at 2.42–2.77 Å
O ×4 at 0.2381 0.6835 0.7322; neighbours 1 Pd at 2.04 Å, 5 Sr at 2.43–2.70 Å
O ×4 at 0.2475 0.6854 0.2341; neighbours 1 Pd at 2.04 Å, 5 Sr at 2.43–2.78 Å
O ×4 at 0.9338 0.3527 0.3557; neighbours 2 Pd at 2.02–2.28 Å, 4 Sr at 2.56–2.71 Å
O ×4 at 0.9288 0.3553 0.8432; neighbours 1 Pd at 2.05 Å, 5 Sr at 2.46–2.71 Å
Volume 629.4 Å³ per formula unit, formation energy -2399 kcal/mol